Relaxed crystal structure (computed, from a machine-learned potential, ±0.03 eV/atom)

### Rb3CeF6
Space group Fm-3m (No. 225), 40 atoms in the conventional cell
Cell: a = 9.766 Å
Rb ×4 at 0.0000 0.0000 0.0000; neighbours 6 F at 2.61 Å
Rb ×8 at 0.2500 0.7500 0.7500; neighbours 12 F at 3.46 Å
Ce ×4 at 0.0000 0.0000 0.5000; neighbours 6 F at 2.27 Å
F ×24 at 0.0000 0.0000 0.2677; neighbours 1 Ce at 2.27 Å, 5 Rb at 2.61–3.46 Å
Volume 232.9 Å³ per formula unit, formation energy −3.407 eV/atom
Same arrangement of atoms: K3YF6, K3PrCl6, K3LuF6, K3ErCl6